Lowest-energy products of mixtures of solids, 0 K (computed)

DyF3 + Au: no products of lower energy found
CaSe + Ho2Se3: no products of lower energy found
Dy2O3 + NiO: no products of lower energy found
Tb2S3 + Cd: no products of lower energy found
3 PbO2 + 4 Gd → 3 Pb + 2 Gd2O3   -29.68 ± 0.3 eV
La2S3 + Pr2S3: no products of lower energy found
3 SnI2 + 2 Ti → 3 Sn + 2 TiI3   -2.81 ± 0.2 eV
LuF3 + Bi: no products of lower energy found
YbF3 + In: no products of lower energy found
LaN + Dy → La + DyN   -0.92 ± 0.3 eV


Coordination of Dy by F alone, 24 crystal sites

neighbours,share
8,38%
9,21%
6,21%
5,12%
11,4%
7,4%